Relaxed crystal structures (computed, from a machine-learned potential, ±1.2 kcal/mol per atom)

Cs2LiAsO4
Space group Cmc2_1 (No. 36), 32 atoms in the conventional cell
Cell: a = 5.927 Å, b = 12.146 Å, c = 8.117 Å
Cs ×4 at 0.5000 0.0637 0.1495; neighbours 10 O at 3.01–3.97 Å
Cs ×4 at 0.0000 0.1047 0.5011; neighbours 10 O at 3.00–3.71 Å
Li ×4 at 0.0000 0.2943 0.2321; neighbours 4 O at 1.91–2.06 Å
As ×4 at 0.0000 0.1960 0.9457; neighbours 4 O at 1.69 Å
O ×8 at 0.2327 0.1577 0.8408; neighbours 1 As at 1.69 Å, 1 Li at 1.91 Å, 6 Cs at 3.15–3.97 Å
O ×4 at 0.0000 0.1372 0.1350; neighbours 1 As at 1.69 Å, 1 Li at 2.06 Å, 4 Cs at 3.00–3.13 Å
O ×4 at 0.5000 0.1671 0.4866; neighbours 1 As at 1.70 Å, 1 Li at 2.05 Å, 4 Cs at 3.01–3.10 Å
Volume 146.1 Å³ per formula unit, formation energy -382 kcal/mol

Li3LaP2
Space group P-3m1 (No. 164), 6 atoms in the conventional cell
Cell: a = 4.214 Å, c = 6.859 Å
Li ×1 at 0.0000 0.0000 0.5000; neighbours 6 Li at 2.61 Å, 6 P at 2.93 Å, 2 La at 3.43 Å
Li ×2 at 0.6667 0.3333 0.3615; neighbours 4 P at 2.53–2.58 Å, 6 Li at 2.61–3.09 Å, 3 La at 3.47 Å
La ×1 at 0.0000 0.0000 0.0000; neighbours 6 P at 3.02 Å, 8 Li at 3.43–3.47 Å, 6 La at 4.21 Å
P ×2 at 0.3333 0.6667 0.2620; neighbours 7 Li at 2.53–2.93 Å, 3 La at 3.02 Å
Volume 105.5 Å³ per formula unit, formation energy -156 kcal/mol

Li2MnP2O7
Space group P-1 (No. 2), 24 atoms in the conventional cell
Cell: a = 5.129 Å, b = 7.200 Å, c = 8.238 Å, α = 65.34 °, β = 85.80 °, γ = 81.89 °
Li ×2 at 0.2990 0.1740 0.4352; neighbours 4 O at 1.95–2.10 Å
Li ×2 at 0.2984 0.1310 0.0067; neighbours 4 O at 1.88–2.03 Å
Mn ×2 at 0.1800 0.7241 0.2817; neighbours 5 O at 2.09–2.24 Å
P ×2 at 0.7721 0.1378 0.1738; neighbours 4 O at 1.50–1.61 Å
P ×2 at 0.7355 0.4519 0.2985; neighbours 4 O at 1.52–1.60 Å
O ×2 at 0.1772 0.3343 0.7862; neighbours 1 P at 1.52 Å, 1 Li at 1.88 Å, 1 Mn at 2.10 Å
O ×2 at 0.9111 0.3069 0.4521; neighbours 1 P at 1.52 Å, 1 Li at 2.10 Å, 1 Mn at 2.13 Å
O ×2 at 0.0582 0.0437 0.2001; neighbours 1 P at 1.52 Å, 1 Li at 1.88 Å, 1 Mn at 2.12 Å
O ×2 at 0.2228 0.6269 0.8582; neighbours 2 P at 1.60 Å
O ×2 at 0.3341 0.8498 0.9995; neighbours 1 P at 1.53 Å, 2 Li at 1.90–2.03 Å, 1 Mn at 2.24 Å
O ×2 at 0.4044 0.9610 0.6685; neighbours 1 P at 1.50 Å, 2 Li at 1.95–2.02 Å
O ×2 at 0.5560 0.5455 0.6531; neighbours 1 P at 1.52 Å, 1 Li at 2.07 Å, 1 Mn at 2.09 Å
Volume 136.8 Å³ per formula unit, formation energy -716 kcal/mol

Li7Co3Mn2O12
Space group P1 (No. 1), 24 atoms in the conventional cell
Cell: a = 2.845 Å, b = 6.303 Å, c = 11.644 Å, α = 75.89 °, β = 88.92 °, γ = 76.98 °
Li ×1 at 0.0261 0.9970 0.2609; neighbours 6 O at 1.94–2.18 Å
Li ×1 at 0.3379 0.3135 0.5694; neighbours 6 O at 1.99–2.30 Å
Li ×1 at 0.6681 0.6821 0.4257; neighbours 6 O at 2.05–2.26 Å
Li ×1 at 0.9877 0.9947 0.7315; neighbours 6 O at 1.89–2.30 Å
Li ×1 at 0.6342 0.6729 0.9105; neighbours 6 O at 2.03–2.34 Å
Li ×1 at 0.3681 0.3341 0.0986; neighbours 6 O at 2.00–2.46 Å
Li ×1 at 0.9955 0.9986 0.5042; neighbours 6 O at 1.99–2.10 Å
Mn ×1 at 0.0034 0.9957 0.0044; neighbours 6 O at 1.87–2.14 Å
Mn ×1 at 0.3053 0.3339 0.8283; neighbours 6 O at 1.87–1.95 Å
Co ×1 at 0.3437 0.3281 0.3367; neighbours 6 O at 1.79–1.96 Å
Co ×1 at 0.6514 0.6725 0.6608; neighbours 6 O at 1.84–2.01 Å
Co ×1 at 0.6894 0.6674 0.1709; neighbours 6 O at 1.88–1.96 Å
O ×1 at 0.5522 0.9944 0.1227; neighbours 2 Mn at 1.87–2.10 Å, 1 Co at 1.95 Å, 3 Li at 2.04–2.18 Å
O ×1 at 0.8360 0.3432 0.4402; neighbours 2 Co at 1.86–1.90 Å, 4 Li at 2.04–2.06 Å
O ×1 at 0.1867 0.6556 0.2804; neighbours 3 Co at 1.90–1.96 Å, 3 Li at 2.05–2.26 Å
O ×1 at 0.5005 0.9808 0.6266; neighbours 1 Co at 1.84 Å, 5 Li at 1.89–2.01 Å
O ×1 at 0.1546 0.6473 0.7837; neighbours 1 Mn at 1.87 Å, 2 Co at 2.00 Å, 3 Li at 2.07–2.09 Å
O ×1 at 0.8025 0.3311 0.9426; neighbours 3 Mn at 1.94–2.01 Å, 3 Li at 2.04–2.46 Å
O ×1 at 0.5000 0.0283 0.3700; neighbours 1 Co at 1.79 Å, 5 Li at 1.94–2.10 Å
O ×1 at 0.8124 0.3367 0.7205; neighbours 2 Mn at 1.89 Å, 1 Co at 2.01 Å, 3 Li at 2.07–2.30 Å
O ×1 at 0.1677 0.6571 0.5570; neighbours 2 Co at 1.88 Å, 4 Li at 2.04–2.08 Å
O ×1 at 0.4439 0.0129 0.8794; neighbours 3 Mn at 1.90–2.14 Å, 3 Li at 2.03–2.30 Å
O ×1 at 0.1925 0.6710 0.0554; neighbours 1 Mn at 1.94 Å, 2 Co at 1.95–1.96 Å, 3 Li at 2.01–2.34 Å
O ×1 at 0.8403 0.3512 0.2196; neighbours 3 Co at 1.88–1.95 Å, 3 Li at 2.00–2.11 Å
Volume 197.2 Å³ per formula unit, formation energy -1031 kcal/mol

PbMoO4
Space group I4_1/a (No. 88), 24 atoms in the conventional cell, origin choice 2
Cell: a = 5.413 Å, c = 11.986 Å
Mo ×4 at 0.0000 0.2500 0.1250; neighbours 4 O at 1.78 Å
Pb ×4 at 0.5000 0.7500 0.1250; neighbours 8 O at 2.59–2.61 Å
O ×16 at 0.7655 0.8901 0.9570; neighbours 1 Mo at 1.78 Å, 2 Pb at 2.59–2.61 Å
Volume 87.8 Å³ per formula unit, formation energy -252 kcal/mol

WTeO6
Space group Fm-3m (No. 225), 32 atoms in the conventional cell
Cell: a = 7.511 Å
Te ×4 at 0.0000 0.0000 0.0000; neighbours 6 O at 1.88 Å
W ×4 at 0.0000 0.0000 0.5000; neighbours 6 O at 1.88 Å
O ×24 at 0.0000 0.5000 0.7497; neighbours 1 Te at 1.88 Å, 1 W at 1.88 Å
Volume 106.0 Å³ per formula unit, formation energy -279 kcal/mol

Ba3Ga4Sb5
Space group Pmn2_1 (No. 31), 48 atoms in the conventional cell
Cell: a = 4.399 Å, b = 13.352 Å, c = 25.080 Å
Ba ×2 at 0.5000 0.5513 0.0034; neighbours 3 Ga at 3.38–3.85 Å, 7 Sb at 3.48–3.73 Å, 6 Ba at 4.40–5.29 Å
Ba ×2 at 0.5000 0.0964 0.4899; neighbours 3 Ga at 3.32–3.93 Å, 7 Sb at 3.48–3.79 Å, 5 Ba at 4.40–5.24 Å
Ba ×2 at 0.0000 0.7798 0.3809; neighbours 5 Ga at 3.29–4.05 Å, 7 Sb at 3.39–4.06 Å, 4 Ba at 4.40–5.05 Å
Ba ×2 at 0.0000 0.2557 0.1134; neighbours 3 Ga at 3.22–3.85 Å, 7 Sb at 3.48–3.89 Å, 6 Ba at 4.40–5.29 Å
Ba ×2 at 0.5000 0.6174 0.2215; neighbours 7 Sb at 3.44–4.20 Å, 5 Ga at 3.49–3.75 Å, 4 Ba at 4.40–5.05 Å
Ba ×2 at 0.5000 0.1051 0.2810; neighbours 6 Sb at 3.45–3.68 Å, 4 Ga at 3.67–3.98 Å, 5 Ba at 4.40–5.24 Å
Ga ×2 at 0.0000 0.8444 0.2244; neighbours 1 Ga at 2.52 Å, 3 Sb at 2.66 Å, 3 Ba at 3.75–4.02 Å
Ga ×2 at 0.0000 0.3537 0.2819; neighbours 1 Ga at 2.55 Å, 3 Sb at 2.69–2.71 Å, 2 Ba at 3.98 Å
Ga ×2 at 0.5000 0.5251 0.3839; neighbours 4 Sb at 2.71–2.74 Å, 4 Ba at 3.85–4.05 Å
Ga ×2 at 0.5000 0.9826 0.1126; neighbours 4 Sb at 2.69 Å, 2 Ba at 3.93 Å
Ga ×2 at 0.0000 0.7467 0.1382; neighbours 1 Ga at 2.52 Å, 3 Sb at 2.68–2.73 Å, 2 Ba at 3.49 Å
Ga ×2 at 0.0000 0.2519 0.3681; neighbours 1 Ga at 2.55 Å, 3 Sb at 2.67–2.72 Å, 2 Ba at 3.67 Å
Ga ×2 at 0.5000 0.4310 0.1221; neighbours 3 Sb at 2.70–2.74 Å, 4 Ba at 3.22–3.52 Å
Ga ×2 at 0.0000 0.1495 0.9708; neighbours 3 Sb at 2.74–2.77 Å, 4 Ba at 3.29–3.85 Å
Sb ×2 at 0.5000 0.3379 0.2194; neighbours 3 Ga at 2.71–2.74 Å, 4 Ba at 3.47–3.73 Å
Sb ×2 at 0.5000 0.8466 0.2842; neighbours 2 Ga at 2.66 Å, 4 Ba at 3.39–3.45 Å
Sb ×2 at 0.5000 0.7893 0.0814; neighbours 3 Ga at 2.68 Å, 4 Ba at 3.53–4.20 Å
Sb ×2 at 0.5000 0.3293 0.4164; neighbours 3 Ga at 2.72–2.74 Å, 3 Ba at 3.48–3.61 Å
Sb ×2 at 0.0000 0.5472 0.1138; neighbours 3 Ga at 2.70–2.73 Å, 5 Ba at 3.54–3.89 Å
Sb ×2 at 0.0000 0.0542 0.3850; neighbours 1 Ga at 2.67 Å, 5 Ba at 3.48–3.67 Å
Sb ×2 at 0.5000 0.6431 0.4719; neighbours 2 Ga at 2.71–2.77 Å, 5 Ba at 3.49–3.80 Å
Sb ×2 at 0.5000 0.1199 0.0339; neighbours 3 Ga at 2.69–2.74 Å, 5 Ba at 3.48–4.06 Å
Sb ×2 at 0.0000 0.5409 0.3215; neighbours 3 Ga at 2.69–2.71 Å, 3 Ba at 3.49–3.52 Å
Sb ×2 at 0.0000 0.0194 0.1723; neighbours 3 Ga at 2.68–2.71 Å, 3 Ba at 3.48–3.68 Å
Volume 368.2 Å³ per formula unit, formation energy -188 kcal/mol

Hf6Rh7Al16
Space group Fm-3m (No. 225), 116 atoms in the conventional cell
Cell: a = 12.194 Å
Hf ×24 at 0.3136 0.5000 0.5000; neighbours 8 Al at 2.81–3.14 Å, 5 Rh at 3.15–3.82 Å, 4 Hf at 3.22 Å
Al ×32 at 0.3378 0.8378 0.8378; neighbours 3 Rh at 2.49 Å, 3 Al at 2.76 Å, 3 Hf at 2.81 Å
Al ×32 at 0.1197 0.6197 0.6197; neighbours 4 Rh at 2.53–2.68 Å, 6 Al at 2.76–2.92 Å, 3 Hf at 3.14 Å
Rh ×4 at 0.5000 0.0000 0.5000; neighbours 8 Al at 2.53 Å, 6 Hf at 3.82 Å
Rh ×24 at 0.0000 0.7500 0.7500; neighbours 8 Al at 2.49–2.68 Å, 4 Hf at 3.15 Å
Volume 453.3 Å³ per formula unit, formation energy -553 kcal/mol

* * *

Relaxed crystal structures (±3 kJ/mol per atom)

### Li9Nb7V12O48
Space group P1 (No. 1), 76 atoms in the conventional cell
Cell: a = 5.097 Å, b = 10.280 Å, c = 17.256 Å, α = 90.15 °, β = 90.26 °, γ = 91.53 °
Li: neighbours 5 to 6 O at 1.85–2.48 Å
Nb: neighbours 6 O at 1.82–2.26 Å
V: neighbours 4 to 5 O at 1.61–2.18 Å
O: neighbours 1 to 2 V at 1.61–2.18 Å, 0 to 2 Nb at 1.82–2.26 Å, 0 to 2 Li at 1.85–2.48 Å
Volume 903.8 Å³ per formula unit, formation energy −18568 kJ/mol

### LaTaO3
Space group Pm-3m (No. 221), 5 atoms in the conventional cell
Cell: a = 4.026 Å
La ×1 at 0.5000 0.5000 0.5000
Ta ×1 at 0.0000 0.0000 0.0000
O ×3 at 0.0000 0.5000 0.0000
Volume 65.3 Å³ per formula unit, formation energy −1408 kJ/mol